# Relaxed crystal structures (calculated, from a machine-learned potential, ±0.05 eV per atom)

### Y2Co15Ga2
Space group P6_3/mmc (No. 194), 38 atoms in the conventional cell
Cell: a = 8.325 Å, c = 8.188 Å
Y ×2 at 0.0000 0.0000 0.7500; neighbours 18 Co at 2.93–3.25 Å, 2 Y at 4.09 Å
Y ×2 at 0.3333 0.6667 0.2500; neighbours 2 Ga at 2.84 Å, 18 Co at 2.99–3.16 Å
Ga ×4 at 0.3333 0.6667 0.9028; neighbours 1 Ga at 2.50 Å, 12 Co at 2.53–2.73 Å, 1 Y at 2.84 Å
Co ×6 at 0.5000 0.5000 0.0000; neighbours 8 Co at 2.42 Å, 2 Ga at 2.53 Å, 2 Y at 3.16 Å
Co ×12 at 0.3282 0.3724 0.7500; neighbours 8 Co at 2.36–2.55 Å, 2 Ga at 2.73 Å, 2 Y at 2.93–2.99 Å
Co ×12 at 0.1640 0.8360 0.0223; neighbours 8 Co at 2.39–2.55 Å, 1 Ga at 2.63 Å, 3 Y at 3.01–3.25 Å
Volume 245.8 Å³ per formula unit, formation energy −2.49 eV per formula unit

### Y2CoGa8
Space group P4/mmm (No. 123), 11 atoms in the conventional cell
Cell: a = 4.197 Å, c = 10.993 Å
Y ×2 at 0.5000 0.5000 0.6936; neighbours 12 Ga at 2.96–2.99 Å, 1 Co at 3.37 Å, 5 Y at 4.20–4.26 Å
Ga ×4 at 0.0000 0.5000 0.8834; neighbours 2 Co at 2.46 Å, 7 Ga at 2.56–2.97 Å, 2 Y at 2.96 Å
Ga ×2 at 0.0000 0.5000 0.5000; neighbours 8 Ga at 2.97–3.01 Å, 4 Y at 2.99 Å
Ga ×2 at 0.0000 0.0000 0.6962; neighbours 8 Ga at 2.94–3.01 Å, 4 Y at 2.97 Å
Co ×1 at 0.5000 0.5000 0.0000; neighbours 8 Ga at 2.46 Å, 2 Y at 3.37 Å
Volume 193.7 Å³ per formula unit, formation energy −5.99 eV per formula unit
Same arrangement of atoms: Sm2CoGa8, Tb2CoIn8, Ce2PtIn8, Tm2CoGa8

### YCoGa
Space group Pnma (No. 62), 12 atoms in the conventional cell
Cell: a = 7.031 Å, b = 4.352 Å, c = 6.967 Å
Y ×4 at 0.4842 0.7500 0.6947; neighbours 6 Co at 2.84–3.46 Å, 6 Ga at 2.99–3.12 Å, 6 Y at 3.49–4.35 Å
Ga ×4 at 0.3032 0.7500 0.1037; neighbours 4 Co at 2.49–2.53 Å, 6 Y at 2.99–3.12 Å
Co ×4 at 0.6547 0.7500 0.0650; neighbours 4 Ga at 2.49–2.53 Å, 6 Y at 2.84–3.46 Å, 2 Co at 3.21 Å
Volume 53.3 Å³ per formula unit, formation energy −1.68 eV per formula unit

### Y2Co3Ga9
Space group Cmcm (No. 63), 56 atoms in the conventional cell
Cell: a = 12.632 Å, b = 7.336 Å, c = 9.373 Å
Y ×8 at 0.3356 0.6670 0.2500; neighbours 11 Ga at 2.95–3.01 Å, 6 Co at 3.36–3.39 Å, 3 Y at 4.15–4.26 Å
Ga ×16 at 0.6669 0.6675 0.9288; neighbours 3 Co at 2.48–2.53 Å, 5 Ga at 2.71–2.80 Å, 3 Y at 2.97–3.01 Å
Ga ×8 at 0.5000 0.8340 0.4422; neighbours 3 Co at 2.51–2.54 Å, 5 Ga at 2.67–2.78 Å, 2 Y at 3.01 Å
Ga ×4 at 0.5000 0.3779 0.2500; neighbours 2 Co at 2.51 Å, 6 Ga at 2.71 Å, 2 Y at 2.97 Å
Ga ×8 at 0.6067 0.9430 0.7500; neighbours 2 Co at 2.52 Å, 6 Ga at 2.70–2.78 Å, 2 Y at 2.95–3.00 Å
Co ×8 at 0.6713 0.0000 0.0000; neighbours 8 Ga at 2.48–2.54 Å, 4 Y at 3.36–3.39 Å
Co ×4 at 0.5000 0.5000 0.0000; neighbours 8 Ga at 2.51–2.53 Å, 4 Y at 3.36 Å
Volume 217.1 Å³ per formula unit, formation energy −7.80 eV per formula unit

### Y5Co5Ga
Space group Cmcm (No. 63), 44 atoms in the conventional cell
Cell: a = 4.083 Å, b = 10.175 Å, c = 20.571 Å
Y ×4 at 0.0000 0.2065 0.2500; neighbours 7 Co at 2.89–3.05 Å, 10 Y at 3.51–4.08 Å
Y ×8 at 0.0000 0.2062 0.0654; neighbours 6 Co at 2.85–2.97 Å, 3 Ga at 3.22–3.28 Å, 8 Y at 3.49–4.08 Å
Y ×8 at 0.5000 0.0048 0.8434; neighbours 7 Co at 2.89–3.04 Å, 1 Ga at 3.22 Å, 9 Y at 3.49–4.08 Å
Ga ×4 at 0.0000 0.5000 0.5000; neighbours 4 Co at 2.51 Å, 8 Y at 3.22–3.28 Å
Co ×8 at 0.0000 0.2056 0.6534; neighbours 2 Co at 2.29–2.32 Å, 7 Y at 2.87–3.04 Å
Co ×8 at 0.5000 0.4183 0.4415; neighbours 2 Co at 2.32–2.92 Å, 2 Ga at 2.51 Å, 6 Y at 2.85–2.98 Å
Co ×4 at 0.0000 0.0929 0.7500; neighbours 2 Co at 2.29 Å, 7 Y at 2.89–3.05 Å
Volume 213.6 Å³ per formula unit, formation energy −3.33 eV per formula unit

### Y6Co2Ga
Space group Immm (No. 71), 36 atoms in the conventional cell
Cell: a = 9.407 Å, b = 9.449 Å, c = 9.915 Å
Y ×8 at 0.5000 0.2988 0.2338; neighbours 2 Co at 2.84–3.21 Å, 2 Ga at 3.00–3.25 Å, 10 Y at 3.42–4.64 Å
Y ×8 at 0.1985 0.5000 0.6830; neighbours 3 Co at 2.76–2.86 Å, 1 Ga at 3.37 Å, 10 Y at 3.42–3.74 Å
Y ×8 at 0.2189 0.6843 0.0000; neighbours 3 Co at 2.92–3.20 Å, 2 Ga at 3.17–3.63 Å, 10 Y at 3.48–4.12 Å
Ga ×2 at 0.0000 0.0000 0.5000; neighbours 8 Y at 3.00–3.17 Å
Ga ×2 at 0.0000 0.0000 0.0000; neighbours 12 Y at 3.25–3.63 Å
Co ×4 at 0.0000 0.6243 0.5000; neighbours 1 Co at 2.35 Å, 8 Y at 2.84–3.20 Å
Co ×4 at 0.0000 0.5000 0.8883; neighbours 1 Co at 2.21 Å, 8 Y at 2.76–3.21 Å
Volume 220.3 Å³ per formula unit, formation energy −2.63 eV per formula unit